## Crystal structure (calculated, machine-learned potential, ±0.03 eV/atom)

### KSrLa4Mn6O18
Space group P2/c (No. 13), 60 atoms in the conventional cell
Cell: a = 9.428 Å, b = 5.452 Å, c = 16.235 Å, β = 125.43 °
K ×2 at 0.0000 0.2486 0.2500; neighbours 12 O at 2.61–2.91 Å
Sr ×2 at 0.5000 0.7513 0.2500; neighbours 12 O at 2.55–2.90 Å
La ×4 at 0.3277 0.2492 0.9134; neighbours 12 O at 2.50–2.98 Å
La ×4 at 0.8329 0.7507 0.9137; neighbours 12 O at 2.50–2.97 Å
Mn ×4 at 0.4153 0.7503 0.8328; neighbours 6 O at 1.91–1.95 Å
Mn ×4 at 0.9164 0.2499 0.8320; neighbours 6 O at 1.90–1.96 Å
Mn ×4 at 0.2498 0.7489 0.9997; neighbours 6 O at 1.92 Å
O ×4 at 0.3945 0.4769 0.0819; neighbours 2 Mn at 1.93–1.95 Å, 3 La at 2.51–2.98 Å, 1 Sr at 2.74 Å
O ×4 at 0.0681 0.5106 0.9239; neighbours 2 Mn at 1.92–1.95 Å, 3 La at 2.50–2.92 Å, 1 K at 2.83 Å
O ×4 at 0.1644 0.7898 0.0815; neighbours 2 Mn at 1.92–1.96 Å, 3 La at 2.51–2.95 Å, 1 Sr at 2.74 Å
O ×4 at 0.3463 0.7063 0.9236; neighbours 2 Mn at 1.93 Å, 3 La at 2.50–2.96 Å, 1 K at 2.83 Å
O ×4 at 0.8948 0.9752 0.0766; neighbours 2 Mn at 1.92–1.95 Å, 3 La at 2.51–2.90 Å, 1 K at 2.81 Å
O ×4 at 0.5657 0.0162 0.9208; neighbours 2 Mn at 1.93–1.95 Å, 3 La at 2.52–2.97 Å, 1 Sr at 2.77 Å
O ×4 at 0.2440 0.0065 0.2516; neighbours 2 Mn at 1.91–1.92 Å, 1 K at 2.64 Å, 2 La at 2.66–2.69 Å, 1 Sr at 2.80 Å
O ×4 at 0.7332 0.5134 0.2506; neighbours 2 Mn at 1.91–1.94 Å, 1 Sr at 2.55 Å, 2 La at 2.66–2.71 Å, 1 K at 2.91 Å
O ×2 at 0.0000 0.7280 0.2500; neighbours 2 Mn at 1.90 Å, 2 K at 2.61–2.84 Å, 2 La at 2.66 Å
O ×2 at 0.5000 0.2193 0.2500; neighbours 2 Mn at 1.93 Å, 2 Sr at 2.55–2.90 Å, 2 La at 2.70 Å
Volume 340.0 Å³ per formula unit, formation energy -2.755 eV/atom